## Relaxed crystal structures (calculated, ±1.2 kcal/mol per atom)

### Li2LuCPO7
Space group P2_1/m (No. 11), 24 atoms in the conventional cell
Cell: a = 4.657 Å, b = 6.581 Å, c = 9.240 Å, β = 96.12 °
Li ×4; neighbours 4 O at 1.97–2.16 Å
Lu ×2; neighbours 7 O at 2.16–2.51 Å
P ×2; neighbours 4 O at 1.52–1.55 Å
C ×2; neighbours 3 O at 1.26–1.30 Å
O ×2; neighbours 1 C at 1.26 Å, 2 Li at 1.97 Å
O ×2; neighbours 1 C at 1.29 Å, 2 Li at 2.06 Å, 1 Lu at 2.42 Å
O ×2; neighbours 1 C at 1.30 Å, 2 Li at 2.16 Å, 1 Lu at 2.24 Å
O ×4; neighbours 1 P at 1.52 Å, 1 Li at 1.99 Å, 1 Lu at 2.16 Å
O ×2; neighbours 1 P at 1.55 Å, 2 Lu at 2.34–2.51 Å
O ×2; neighbours 1 P at 1.54 Å, 1 Lu at 2.19 Å
Volume 140.8 Å³ per formula unit, formation energy -734 kcal/mol

### LiMg6C
Space group Amm2 (No. 38), 16 atoms in the conventional cell
Cell: a = 3.441 Å, b = 8.559 Å, c = 10.188 Å
Li ×2; neighbours 2 C at 2.14 Å, 8 Mg at 2.58–3.11 Å
Mg ×4; neighbours 2 C at 2.43 Å, 1 Li at 2.68 Å, 10 Mg at 2.75–3.44 Å
Mg ×2; neighbours 10 Mg at 2.93–3.44 Å
Mg ×4; neighbours 1 C at 2.36 Å, 2 Li at 2.58 Å, 10 Mg at 2.93–3.52 Å
Mg ×2; neighbours 12 Mg at 2.97–3.52 Å, 2 Li at 3.11 Å
C ×2; neighbours 2 Li at 2.14 Å, 6 Mg at 2.36–2.43 Å
Volume 150.0 Å³ per formula unit, formation energy 41 kcal/mol

### LiMg6C
Space group Amm2 (No. 38), 16 atoms in the conventional cell
Cell: a = 3.549 Å, b = 8.743 Å, c = 9.915 Å
Li ×2; neighbours 8 Mg at 2.79–3.31 Å
Mg ×4; neighbours 1 C at 2.41 Å, 8 Mg at 2.79–3.26 Å, 2 Li at 3.30 Å
Mg ×4; neighbours 2 C at 2.59 Å, 7 Mg at 2.87–3.26 Å
Mg ×2; neighbours 2 Li at 2.79 Å, 6 Mg at 2.86–3.24 Å
Mg ×2; neighbours 2 C at 2.24 Å, 6 Mg at 2.79–2.96 Å, 2 Li at 2.88 Å
C ×2; neighbours 8 Mg at 2.24–2.59 Å
Volume 153.8 Å³ per formula unit, formation energy 49 kcal/mol

---

## Relaxed crystal structures (±5 kJ/mol per atom)

LiMg14C
Space group P1 (No. 1), 16 atoms in the conventional cell
Cell: a = 6.284 Å, b = 6.293 Å, c = 10.492 Å, α = 98.99 °, β = 90.13 °, γ = 119.79 °
Li ×1 at 0.1654 0.8342 0.8712
Mg ×1 at 0.1637 0.3284 0.8588
Mg ×1 at 0.0835 0.6688 0.3694
Mg ×1 at 0.6642 0.3308 0.8733
Mg ×1 at 0.5815 0.1648 0.3715
Mg ×1 at 0.6647 0.8336 0.8694
Mg ×1 at 0.5828 0.6659 0.3675
Mg ×1 at 0.2943 0.0760 0.6128
Mg ×1 at 0.3706 0.2469 0.1206
Mg ×1 at 0.2917 0.5770 0.6059
Mg ×1 at 0.3696 0.7448 0.1104
Mg ×1 at 0.7955 0.5836 0.6286
Mg ×1 at 0.8745 0.7516 0.1209
Mg ×1 at 0.7869 0.0747 0.6107
Mg ×1 at 0.8748 0.2489 0.1229
C ×1 at 0.4362 0.8699 0.4860
Volume 354.1 Å³ per formula unit, formation energy 148 kJ/mol

---

LiMg6CO8
Space group Cm (No. 8), 32 atoms in the conventional cell
Cell: a = 5.855 Å, b = 5.829 Å, c = 8.548 Å, β = 91.12 °
Li ×2 at 0.9990 0.0000 0.9803
Mg ×2 at 0.5014 0.0000 0.0021
Mg ×2 at 0.5102 0.0000 0.5058
Mg ×4 at 0.2582 0.2527 0.2382
Mg ×4 at 0.7437 0.7472 0.7668
C ×2 at 0.0784 0.0000 0.4531
O ×2 at 0.0077 0.0000 0.2935
O ×2 at 0.9894 0.0000 0.7583
O ×2 at 0.5071 0.0000 0.2598
O ×2 at 0.4971 0.0000 0.7435
O ×4 at 0.2515 0.2499 0.0103
O ×4 at 0.2013 0.1951 0.4865
Volume 145.8 Å³ per formula unit, formation energy -3946 kJ/mol